# Relaxed crystal structures (calculated, ±0.03 eV/atom)

BaWO3
Space group Pm-3m (No. 221), 5 atoms in the conventional cell
Cell: a = 4.032 Å
Ba ×1 at 0.0000 0.0000 0.0000; neighbours 12 O at 2.85 Å
W ×1 at 0.5000 0.5000 0.5000; neighbours 6 O at 2.02 Å
O ×3 at 0.5000 0.5000 0.0000; neighbours 2 W at 2.02 Å, 4 Ba at 2.85 Å
Volume 65.5 Å³ per formula unit, formation energy -2.601 eV/atom

NiTe4O12
Space group P1 (No. 1), 17 atoms in the conventional cell
Cell: a = 4.985 Å, b = 5.488 Å, c = 7.477 Å, α = 83.60 °, β = 89.80 °, γ = 89.36 °
Ni ×1 at 0.9921 0.5958 0.2883; neighbours 6 O at 2.01–2.04 Å
Te ×1 at 0.0043 0.9905 0.9819; neighbours 6 O at 1.84–2.06 Å
Te ×1 at 0.5042 0.4659 0.5063; neighbours 6 O at 1.84–2.22 Å
Te ×1 at 0.0174 0.9987 0.5144; neighbours 6 O at 1.95–2.39 Å
Te ×1 at 0.4922 0.4766 0.9857; neighbours 6 O at 1.93–1.96 Å
O ×1 at 0.6755 0.7482 0.4099; neighbours 2 Te at 1.85–2.39 Å, 1 Ni at 2.04 Å
O ×1 at 0.8565 0.0090 0.7513; neighbours 2 Te at 1.87–1.95 Å
O ×1 at 0.7021 0.1827 0.0569; neighbours 2 Te at 1.94 Å
O ×1 at 0.8153 0.2993 0.4195; neighbours 2 Te at 1.94–1.99 Å, 1 Ni at 2.01 Å
O ×1 at 0.2010 0.2836 0.9110; neighbours 2 Te at 1.92 Å
O ×1 at 0.6361 0.4915 0.7441; neighbours 2 Te at 1.92–1.93 Å
O ×1 at 0.3544 0.4492 0.2288; neighbours 2 Te at 1.93–2.22 Å, 1 Ni at 2.04 Å
O ×1 at 0.7984 0.6705 0.0486; neighbours 2 Te at 1.96–2.06 Å, 1 Ni at 2.04 Å
O ×1 at 0.1704 0.6020 0.5336; neighbours 2 Te at 1.84–2.29 Å, 1 Ni at 2.04 Å
O ×1 at 0.2915 0.7735 0.9027; neighbours 2 Te at 1.94–1.98 Å
O ×1 at 0.1263 0.9357 0.2148; neighbours 2 Te at 1.84–2.36 Å, 1 Ni at 2.01 Å
O ×1 at 0.3622 0.1460 0.5616; neighbours 2 Te at 1.90–1.96 Å
Volume 203.3 Å³ per formula unit, formation energy -0.977 eV/atom